## AlBi3O9 polymorphs (calculated, ±8 kJ/mol)

1) Cc, 164.7 Å³ per formula unit, relative energy 0.0 kJ/mol
   Al: 6 O at 1.87–1.95 Å
   Bi: 6 O at 2.01–2.22 Å
   O: 2 Bi at 2.01–2.22 Å, 0 to 1 Al at 1.87–1.95 Å
2) P1, 167.2 Å³ per formula unit, relative energy 1.0 kJ/mol
   Al: 5 O at 1.79–2.14 Å
   Bi: 6 to 7 O at 1.98–2.90 Å
   O: 0 to 2 Al at 1.79–2.14 Å, 0 to 3 Bi at 1.98–2.90 Å, 0 to 1 O at 1.20 Å


## AlBiN2 polymorphs (±0.6 kcal/mol)

A) Pna2_1, 58.1 Å³ per formula unit, energy above the lowest 0.0 kcal/mol
   Al: 4 N at 1.84–1.93 Å
   Bi: 3 N at 2.14–2.33 Å
   N: 2 Al at 1.90–1.93 Å, 2 Bi at 2.24–2.33 Å
   N: 2 Al at 1.84–1.87 Å, 1 Bi at 2.14 Å

B) Pbca, 56.6 Å³ per formula unit, energy above the lowest 5.5 kcal/mol
   Al: 4 N at 1.88–1.92 Å
   Al: 4 N at 1.88–1.93 Å
   Bi: 3 N at 2.17–2.34 Å
   Bi: 4 N at 2.19–2.76 Å
   N: 2 Al at 1.88 Å, 2 Bi at 2.19–2.76 Å
   N: 2 Al at 1.88–1.90 Å, 1 Bi at 2.17 Å
   N: 2 Al at 1.92 Å, 2 Bi at 2.26–2.34 Å
   N: 2 Al at 1.88–1.93 Å, 2 Bi at 2.21–2.43 Å